## Mixtures of solids and their lowest-energy products at 0 K (calculated, from a machine-learned potential)

ZrI4 + Ir: no products of lower energy found

ZnS + K2S = K2ZnS2
Formation energies (kJ/mol): ZnS -202; K2S -363; K2ZnS2 -620.
ΔE = 1×(-620) − 1×(-202) − 1×(-363) = -55 ± 11 kJ/mol

GaI3 + Nd = Ga + NdI3
Formation energies (kJ/mol): GaI3 -225; Nd 0; Ga 0; NdI3 -594.
ΔE = 1×(0) + 1×(-594) − 1×(-225) − 1×(0) = -369 ± 10 kJ/mol

MnO + Ca = Mn + CaO
Formation energies (kJ/mol): MnO -394; Ca 0; Mn 0; CaO -635.
ΔE = 1×(0) + 1×(-635) − 1×(-394) − 1×(0) = -241 ± 6 kJ/mol

AgF + Ir: no products of lower energy found

La2O3 + Ba: no products of lower energy found

BeBr2 + Ca = Be + CaBr2
Formation energies (kJ/mol): BeBr2 -354; Ca 0; Be 0; CaBr2 -672.
ΔE = 1×(0) + 1×(-672) − 1×(-354) − 1×(0) = -318 ± 8 kJ/mol

LaI3 + SnI2: no products of lower energy found

* * *

## Median bond lengths in relaxed crystals

- Zr–I: neighbours 5, average length, median 2.95 Å, average length, middle 80% 2.91–3.10 Å, crystals 6, example FeZr6I14
- Zr–I: neighbours 6, average length, median 2.90 Å, average length, middle 80% 2.84–2.99 Å, crystals 10, example ZrI2